## Crystal structure (calculated, ±1.2 kcal/mol per atom)

### Nd2V2H2Se4O17
Space group C2/c (No. 15), 108 atoms in the conventional cell
Cell: a = 24.735 Å, b = 6.894 Å, c = 8.206 Å, β = 91.97 °
Nd ×8 at 0.7189 0.9260 0.2975
V ×8 at 0.5502 0.2838 0.6938
H ×8 at 0.9809 0.3499 0.6718
Se ×8 at 0.8254 0.9329 0.0552
Se ×8 at 0.6032 0.9172 0.5206
O ×8 at 0.7737 0.0987 0.0703
O ×8 at 0.8020 0.7702 0.1904
O ×8 at 0.8040 0.8523 0.8712
O ×8 at 0.5772 0.1473 0.5057
O ×8 at 0.6089 0.8664 0.3160
O ×8 at 0.6692 0.9667 0.5485
O ×8 at 0.5758 0.4933 0.6720
O ×8 at 0.9827 0.7951 0.6090
O ×4 at 0.0000 0.4325 0.7500
Volume 349.6 Å³ per formula unit, formation energy -1206 kcal/mol